## Relaxed crystal structure (computed, ±0.05 eV per atom)

### SmFe2Si2
Space group I4/mmm (No. 139), 10 atoms in the conventional cell
Cell: a = 3.980 Å, c = 9.698 Å
Sm ×2 at 0.0000 0.0000 0.0000; neighbours 10 Si at 3.10–3.56 Å, 8 Fe at 3.14 Å, 4 Sm at 3.98 Å
Fe ×4 at 0.5000 0.0000 0.7500; neighbours 4 Si at 2.29 Å, 4 Fe at 2.81 Å, 4 Sm at 3.14 Å
Si ×4 at 0.5000 0.5000 0.8672; neighbours 4 Fe at 2.29 Å, 1 Si at 2.58 Å, 5 Sm at 3.10–3.56 Å
Volume 76.8 Å³ per formula unit, formation energy -3.06 eV per formula unit